Crystal structures (calculated, machine-learned potential, ±3 kJ/mol per atom)

SbF5
Space group I4/m (No. 87), 12 atoms in the conventional cell
Cell: a = 6.380 Å, c = 4.012 Å
Sb ×2 at 0.0000 0.0000 0.0000; neighbours 6 F at 1.84–2.01 Å
F ×2 at 0.5000 0.5000 0.0000; neighbours 2 Sb at 2.01 Å
F ×8 at 0.7255 0.0889 0.0000; neighbours 1 Sb at 1.84 Å
Volume 81.6 Å³ per formula unit, formation energy -1347 kJ/mol

SbF4
Space group P1 (No. 1), 10 atoms in the conventional cell
Cell: a = 4.766 Å, b = 4.768 Å, c = 7.222 Å, α = 100.40 °, β = 100.06 °, γ = 105.44 °
Sb ×1 at 0.9227 0.6223 0.5994; neighbours 6 F at 1.85–1.95 Å
Sb ×1 at 0.4920 0.1918 0.0848; neighbours 4 F at 1.90–2.22 Å
F ×1 at 0.6792 0.8668 0.6039; neighbours 1 Sb at 1.85 Å
F ×1 at 0.7850 0.4857 0.8033; neighbours 1 Sb at 1.86 Å
F ×1 at 0.4564 0.7968 0.1141; neighbours 1 Sb at 1.90 Å
F ×1 at 0.2403 0.9415 0.7857; neighbours 2 Sb at 1.93–2.22 Å
F ×1 at 0.0978 0.1574 0.1163; neighbours 1 Sb at 1.90 Å
F ×1 at 0.0490 0.7476 0.3905; neighbours 1 Sb at 1.86 Å
F ×1 at 0.6071 0.3054 0.4057; neighbours 2 Sb at 1.95–2.22 Å
F ×1 at 0.1676 0.3795 0.6038; neighbours 1 Sb at 1.85 Å
Volume 75.6 Å³ per formula unit, formation energy -1153 kJ/mol

Sb2F7
Space group P2_1/m (No. 11), 36 atoms in the conventional cell
Cell: a = 4.710 Å, b = 10.806 Å, c = 10.765 Å, β = 96.22 °
Sb ×2 at 0.6256 0.2500 0.0818; neighbours 3 F at 1.90–2.01 Å
Sb ×4 at 0.3003 0.9379 0.2284; neighbours 4 F at 1.90–2.25 Å
Sb ×2 at 0.0717 0.2500 0.4777; neighbours 6 F at 1.87 Å
F ×4 at 0.1372 0.8729 0.4476; neighbours 1 Sb at 1.88 Å
F ×2 at 0.3491 0.2500 0.9392; neighbours 1 Sb at 1.90 Å
F ×4 at 0.2528 0.9156 0.0466; neighbours 1 Sb at 1.96 Å
F ×2 at 0.1628 0.7500 0.2165; neighbours 2 Sb at 2.13 Å
F ×2 at 0.6628 0.7500 0.3786; neighbours 1 Sb at 1.88 Å
F ×4 at 0.9086 0.5150 0.2138; neighbours 1 Sb at 1.90 Å
F ×2 at 0.1989 0.7500 0.6636; neighbours 1 Sb at 1.87 Å
F ×4 at 0.7205 0.8740 0.5938; neighbours 1 Sb at 1.87 Å
F ×4 at 0.6371 0.8718 0.8479; neighbours 2 Sb at 2.01–2.25 Å
Volume 136.2 Å³ per formula unit, formation energy -2104 kJ/mol

Crystal structure (±0.03 eV per atom)

### Sb4F15
Space group Pca2_1 (No. 29), 152 atoms in the conventional cell
Cell: a = 11.024 Å, b = 10.959 Å, c = 19.208 Å
Sb ×4; neighbours 4 F at 1.91–2.30 Å
Sb ×4; neighbours 4 F at 1.89–2.25 Å
Sb ×4; neighbours 4 F at 1.88–2.22 Å
Sb ×4; neighbours 3 F at 1.94–2.11 Å
Sb ×4; neighbours 3 F at 1.91–2.06 Å
Sb ×4; neighbours 6 F at 1.85–1.93 Å
Sb ×4; neighbours 6 F at 1.86–1.90 Å
Sb ×4; neighbours 6 F at 1.85–1.90 Å
F ×4; neighbours 2 Sb at 2.05–2.11 Å
F ×4; neighbours 2 Sb at 2.01–2.22 Å
F ×4; neighbours 1 Sb at 1.91 Å
F ×4; neighbours 2 Sb at 2.06–2.15 Å
F ×4; neighbours 1 Sb at 1.89 Å
F ×4; neighbours 2 Sb at 2.01–2.18 Å
F ×4; neighbours 1 Sb at 1.96 Å
F ×4; neighbours 1 Sb at 1.88 Å
F ×4; neighbours 1 Sb at 1.94 Å
F ×4; neighbours 1 Sb at 1.94 Å
F ×4; neighbours 2 Sb at 2.00–2.25 Å
F ×4; neighbours 1 Sb at 1.91 Å
F ×4; neighbours 1 Sb at 1.87 Å
F ×4; neighbours 1 Sb at 1.85 Å
F ×4; neighbours 1 Sb at 1.91 Å
F ×4; neighbours 2 Sb at 1.93–2.30 Å
F ×4; neighbours 1 Sb at 1.85 Å
F ×4; neighbours 1 Sb at 1.86 Å
F ×4; neighbours 1 Sb at 1.86 Å
F ×4; neighbours 1 Sb at 1.87 Å
F ×4; neighbours 1 Sb at 1.88 Å
F ×4; neighbours 1 Sb at 1.90 Å
F ×4; neighbours 1 Sb at 1.88 Å
F ×4; neighbours 1 Sb at 1.89 Å
F ×4; neighbours 1 Sb at 1.90 Å
F ×4; neighbours 1 Sb at 1.85 Å
F ×4; neighbours 1 Sb at 1.88 Å
F ×4; neighbours 1 Sb at 1.87 Å
F ×4; neighbours 1 Sb at 1.88 Å
F ×4; neighbours 1 Sb at 1.90 Å
Volume 290.1 Å³ per formula unit, formation energy -45.90 eV per formula unit